Relaxed crystal structures (computed, ±0.05 eV per atom)

CoH3
Space group Amm2 (No. 38), 8 atoms in the conventional cell
Cell: a = 2.622 Å, b = 3.674 Å, c = 3.831 Å
Co ×2; neighbours 12 H at 1.64–2.19 Å
H ×4; neighbours 4 Co at 1.70–2.06 Å
H ×2; neighbours 4 Co at 1.64–2.19 Å
Volume 18.5 Å³ per formula unit, formation energy 1.35 eV per formula unit

---

Co2Hg2H2S2O11
Space group Pbcm (No. 57), 76 atoms in the conventional cell
Cell: a = 6.093 Å, b = 11.191 Å, c = 12.904 Å
Co ×8; neighbours 6 O at 2.04–2.17 Å
Hg ×4; neighbours 6 O at 2.05–2.74 Å
Hg ×4; neighbours 2 O at 2.01 Å
H ×8; neighbours 1 O at 0.99 Å
S ×8; neighbours 4 O at 1.46–1.48 Å
O ×8; neighbours 1 S at 1.48 Å, 1 Co at 2.04 Å, 1 Hg at 2.61 Å
O ×8; neighbours 1 S at 1.47 Å, 1 Co at 2.07 Å
O ×8; neighbours 1 S at 1.47 Å, 1 Co at 2.05 Å
O ×8; neighbours 1 S at 1.46 Å, 1 Hg at 2.74 Å
O ×4; neighbours 2 Hg at 2.03–2.05 Å, 2 Co at 2.11 Å
O ×4; neighbours 2 Hg at 2.01–2.07 Å, 2 Co at 2.14 Å
O ×4; neighbours 2 H at 0.99 Å, 2 Co at 2.17 Å
Volume 220.0 Å³ per formula unit, formation energy -24.75 eV per formula unit

---

Co2H21N6I7O3
Space group P1 (No. 1), 156 atoms in the conventional cell
Cell: a = 7.876 Å, b = 10.966 Å, c = 26.326 Å, α = 90.01 °, β = 90.36 °, γ = 90.84 °
Co: neighbours 3 O at 1.90–1.92 Å, 3 N at 1.92–1.94 Å, 1 Co at 2.54 Å
H: neighbours 0 to 1 N at 1.02 Å, 0 to 1 O at 0.97 Å
I: neighbours 0 to 2 I at 2.86–2.96 Å
N: neighbours 3 H at 1.02 Å, 1 Co at 1.92–1.94 Å
O: neighbours 1 H at 0.97 Å, 2 Co at 1.90–1.92 Å
Volume 568.4 Å³ per formula unit, formation energy -20.06 eV per formula unit